Relaxed crystal structures (computed, ±3 kJ/mol per atom)

MgNb2V2O8
Space group C2 (No. 5), 26 atoms in the conventional cell
Cell: a = 6.063 Å, b = 12.530 Å, c = 5.055 Å, β = 125.40 °
Mg ×2; neighbours 6 O at 2.02–2.11 Å
Nb ×2; neighbours 6 O at 1.82–2.55 Å
Nb ×2; neighbours 6 O at 1.95–2.02 Å
V ×2; neighbours 6 O at 2.12–2.20 Å
V ×2; neighbours 6 O at 2.08–2.11 Å
O ×4; neighbours 2 Nb at 1.95–2.02 Å, 1 V at 2.08 Å
O ×4; neighbours 2 Nb at 2.01–2.55 Å, 1 Mg at 2.11 Å, 2 V at 2.11–2.20 Å
O ×4; neighbours 1 Nb at 1.95 Å, 1 Mg at 2.02 Å, 2 V at 2.09–2.15 Å
O ×4; neighbours 1 Nb at 1.82 Å, 1 Mg at 2.08 Å, 1 V at 2.12 Å
Volume 156.5 Å³ per formula unit, formation energy -3262 kJ/mol

---

Mg2Nb2WO8
Space group P-1 (No. 2), 26 atoms in the conventional cell
Cell: a = 5.100 Å, b = 5.853 Å, c = 9.812 Å, α = 103.85 °, β = 90.28 °, γ = 90.19 °
Mg ×2; neighbours 6 O at 1.94–2.29 Å
Mg ×2; neighbours 6 O at 1.96–2.38 Å
Nb ×2; neighbours 6 O at 1.90–2.24 Å, 1 Nb at 2.69 Å
Nb ×2; neighbours 6 O at 1.99–2.12 Å, 1 Nb at 2.69 Å
W ×2; neighbours 6 O at 1.97–2.16 Å, 1 W at 2.45 Å
O ×2; neighbours 2 Nb at 2.03–2.11 Å, 1 W at 2.06 Å
O ×2; neighbours 1 W at 1.97 Å, 2 Nb at 2.04–2.12 Å
O ×2; neighbours 2 W at 1.97–2.03 Å, 1 Nb at 2.06 Å
O ×2; neighbours 1 Nb at 1.99 Å, 2 W at 2.03–2.16 Å
O ×2; neighbours 3 Mg at 2.00–2.38 Å, 2 Nb at 2.06–2.24 Å
O ×2; neighbours 3 Mg at 1.99–2.29 Å, 2 Nb at 2.03–2.09 Å
O ×2; neighbours 3 Mg at 1.94–2.07 Å, 1 Nb at 2.03 Å
O ×2; neighbours 1 Nb at 1.90 Å, 3 Mg at 1.97–2.14 Å
Volume 142.2 Å³ per formula unit, formation energy -3309 kJ/mol

---

MgY2Nb2O8
Space group C2 (No. 5), 26 atoms in the conventional cell
Cell: a = 6.548 Å, b = 14.734 Å, c = 5.164 Å, β = 129.00 °
Y ×2; neighbours 6 O at 2.19–2.43 Å
Y ×2; neighbours 6 O at 2.20–2.34 Å
Mg ×2; neighbours 4 O at 1.96 Å
Nb ×2; neighbours 6 O at 2.00–2.20 Å
Nb ×2; neighbours 6 O at 1.97–2.28 Å
O ×4; neighbours 2 Nb at 2.00–2.28 Å, 2 Y at 2.26–2.34 Å
O ×4; neighbours 1 Mg at 1.96 Å, 1 Nb at 1.97 Å, 1 Y at 2.20 Å
O ×4; neighbours 2 Nb at 2.03–2.20 Å, 2 Y at 2.22–2.43 Å
O ×4; neighbours 1 Mg at 1.97 Å, 1 Nb at 2.00 Å, 1 Y at 2.19 Å
Volume 193.6 Å³ per formula unit, formation energy -3920 kJ/mol

---

Relaxed crystal structures (±0.05 eV per atom)

Mg14YNbO16
Space group P4/mmm (No. 123), 32 atoms in the conventional cell
Cell: a = 8.604 Å, c = 4.278 Å
Y ×1 at 0.0000 0.0000 0.0000; neighbours 6 O at 2.14–2.21 Å
Mg ×2 at 0.5000 0.0000 0.0000; neighbours 6 O at 1.98–2.14 Å
Mg ×4 at 0.2639 0.0000 0.5000; neighbours 6 O at 2.03–2.27 Å
Mg ×4 at 0.2496 0.5000 0.5000; neighbours 6 O at 2.15–2.16 Å
Mg ×4 at 0.2604 0.2604 0.0000; neighbours 6 O at 2.08–2.24 Å
Nb ×1 at 0.5000 0.5000 0.0000; neighbours 6 O at 2.14–2.32 Å
O ×4 at 0.0000 0.2569 0.0000; neighbours 5 Mg at 2.09–2.24 Å, 1 Y at 2.21 Å
O ×4 at 0.5000 0.2299 0.0000; neighbours 5 Mg at 1.98–2.15 Å, 1 Nb at 2.32 Å
O ×4 at 0.2486 0.2486 0.5000; neighbours 6 Mg at 2.14–2.16 Å
O ×1 at 0.0000 0.0000 0.5000; neighbours 2 Y at 2.14 Å, 4 Mg at 2.27 Å
O ×2 at 0.5000 0.0000 0.5000; neighbours 6 Mg at 2.03–2.15 Å
O ×1 at 0.5000 0.5000 0.5000; neighbours 2 Nb at 2.14 Å, 4 Mg at 2.15 Å
Volume 316.8 Å³ per formula unit, formation energy −91.97 eV per formula unit
Same arrangement of atoms: SrMg14NiO16, Mg14CoVO16, Mg14CoTiO16, LiMg14FeO16

---

Mg14YNbO16
Space group Pmmm (No. 47), 32 atoms in the conventional cell
Cell: a = 4.295 Å, b = 8.558 Å, c = 8.659 Å
Y ×1 at 0.5000 0.0000 0.0000; neighbours 6 O at 2.13–2.24 Å
Mg ×1 at 0.5000 0.5000 0.0000; neighbours 6 O at 2.04–2.15 Å
Mg ×1 at 0.5000 0.5000 0.5000; neighbours 6 O at 1.97–2.18 Å
Mg ×2 at 0.0000 0.0000 0.2623; neighbours 6 O at 2.06–2.27 Å
Mg ×2 at 0.0000 0.5000 0.2524; neighbours 6 O at 2.14–2.19 Å
Mg ×2 at 0.0000 0.2627 0.0000; neighbours 6 O at 2.03–2.25 Å
Mg ×2 at 0.0000 0.2540 0.5000; neighbours 6 O at 2.11–2.17 Å
Mg ×4 at 0.5000 0.2562 0.2586; neighbours 6 O at 2.09–2.24 Å
Nb ×1 at 0.5000 0.0000 0.5000; neighbours 6 O at 2.15–2.31 Å
O ×2 at 0.5000 0.2621 0.0000; neighbours 5 Mg at 2.04–2.24 Å, 1 Y at 2.24 Å
O ×2 at 0.5000 0.2694 0.5000; neighbours 5 Mg at 1.97–2.15 Å, 1 Nb at 2.31 Å
O ×4 at 0.0000 0.2502 0.2490; neighbours 6 Mg at 2.14–2.17 Å
O ×1 at 0.0000 0.0000 0.0000; neighbours 2 Y at 2.15 Å, 4 Mg at 2.25–2.27 Å
O ×1 at 0.0000 0.0000 0.5000; neighbours 4 Mg at 2.06–2.17 Å, 2 Nb at 2.15 Å
O ×1 at 0.0000 0.5000 0.0000; neighbours 6 Mg at 2.03–2.19 Å
O ×1 at 0.0000 0.5000 0.5000; neighbours 6 Mg at 2.11–2.15 Å
O ×2 at 0.5000 0.0000 0.2455; neighbours 1 Y at 2.13 Å, 4 Mg at 2.15–2.20 Å, 1 Nb at 2.20 Å
O ×2 at 0.5000 0.5000 0.2484; neighbours 6 Mg at 2.09–2.18 Å
Volume 318.2 Å³ per formula unit, formation energy −91.85 eV per formula unit

---

Mg6ZnNbO8
Space group P4/mmm (No. 123), 16 atoms in the conventional cell
Cell: a = 4.286 Å, c = 8.523 Å
Mg ×1 at 0.0000 0.0000 0.0000; neighbours 6 O at 2.13 Å
Mg ×1 at 0.0000 0.0000 0.5000; neighbours 6 O at 2.13–2.14 Å
Mg ×4 at 0.5000 0.0000 0.2449; neighbours 6 O at 2.09–2.17 Å
Nb ×1 at 0.5000 0.5000 0.5000; neighbours 6 O at 2.14–2.23 Å
Zn ×1 at 0.5000 0.5000 0.0000; neighbours 6 O at 2.03–2.14 Å
O ×2 at 0.5000 0.5000 0.2384; neighbours 1 Zn at 2.03 Å, 4 Mg at 2.14 Å, 1 Nb at 2.23 Å
O ×2 at 0.0000 0.0000 0.2505; neighbours 6 Mg at 2.13–2.14 Å
O ×2 at 0.5000 0.0000 0.0000; neighbours 4 Mg at 2.09–2.14 Å, 2 Zn at 2.14 Å
O ×2 at 0.5000 0.0000 0.5000; neighbours 2 Nb at 2.14 Å, 4 Mg at 2.14–2.17 Å
Volume 156.6 Å³ per formula unit, formation energy −41.85 eV per formula unit
Same arrangement of atoms: Mg6MnCrO8, Mg6CuMnO8, CaMg6CrO8, Mg6FeVO8

---

Mg14ZnNbO16
Space group Pmmm (No. 47), 32 atoms in the conventional cell
Cell: a = 4.243 Å, b = 8.450 Å, c = 8.456 Å
Mg ×1 at 0.0000 0.5000 0.0000; neighbours 6 O at 2.07–2.12 Å
Mg ×1 at 0.0000 0.0000 0.0000; neighbours 6 O at 2.01–2.12 Å
Mg ×2 at 0.5000 0.2545 0.5000; neighbours 6 O at 2.07–2.15 Å
Mg ×2 at 0.5000 0.2506 0.0000; neighbours 6 O at 2.11 Å
Mg ×2 at 0.5000 0.5000 0.2493; neighbours 6 O at 2.11 Å
Mg ×2 at 0.5000 0.0000 0.2457; neighbours 6 O at 2.08–2.15 Å
Mg ×4 at 0.0000 0.2525 0.2473; neighbours 6 O at 2.09–2.14 Å
Nb ×1 at 0.0000 0.0000 0.5000; neighbours 6 O at 2.12–2.22 Å
Zn ×1 at 0.0000 0.5000 0.5000; neighbours 6 O at 2.02–2.16 Å
O ×2 at 0.0000 0.5000 0.2444; neighbours 5 Mg at 2.07–2.12 Å, 1 Zn at 2.16 Å
O ×2 at 0.0000 0.0000 0.2373; neighbours 5 Mg at 2.01–2.14 Å, 1 Nb at 2.22 Å
O ×4 at 0.5000 0.2498 0.2507; neighbours 6 Mg at 2.11 Å
O ×1 at 0.5000 0.5000 0.5000; neighbours 4 Mg at 2.07–2.12 Å, 2 Zn at 2.12 Å
O ×1 at 0.5000 0.0000 0.5000; neighbours 2 Nb at 2.12 Å, 4 Mg at 2.15 Å
O ×1 at 0.5000 0.5000 0.0000; neighbours 6 Mg at 2.11 Å
O ×1 at 0.5000 0.0000 0.0000; neighbours 6 Mg at 2.08–2.12 Å
O ×2 at 0.0000 0.2613 0.5000; neighbours 1 Zn at 2.02 Å, 4 Mg at 2.12–2.14 Å, 1 Nb at 2.21 Å
O ×2 at 0.0000 0.2514 0.0000; neighbours 6 Mg at 2.09–2.12 Å
Volume 303.1 Å³ per formula unit, formation energy −91.92 eV per formula unit

---

MgNb2P2S2
Space group C2/m (No. 12), 14 atoms in the conventional cell
Cell: a = 14.047 Å, b = 3.396 Å, c = 5.234 Å, β = 105.03 °
Mg ×2 at 0.5000 0.0000 0.0000; neighbours 2 S at 2.53 Å, 4 P at 2.59 Å
Nb ×4 at 0.1966 0.5000 0.7879; neighbours 4 S at 2.49–2.73 Å, 2 P at 2.58 Å, 2 Nb at 2.89 Å
P ×4 at 0.4469 0.5000 0.3107; neighbours 1 P at 2.15 Å, 2 Nb at 2.58 Å, 2 Mg at 2.59 Å
S ×4 at 0.3209 0.0000 0.7431; neighbours 4 Nb at 2.49–2.73 Å, 1 Mg at 2.53 Å
Volume 120.6 Å³ per formula unit, formation energy −6.49 eV per formula unit

---

RbMg14Nb
Space group P4/mmm (No. 123), 16 atoms in the conventional cell
Cell: a = 6.671 Å, c = 8.528 Å
Rb ×1 at 0.0000 0.0000 0.5000; neighbours 14 Mg at 3.34–4.26 Å, 4 Nb at 4.72 Å
Mg ×1 at 0.0000 0.0000 0.0000; neighbours 12 Mg at 3.31–3.34 Å, 2 Rb at 4.26 Å
Mg ×1 at 0.5000 0.5000 0.0000; neighbours 12 Mg at 3.01–3.34 Å
Mg ×2 at 0.5000 0.0000 0.5000; neighbours 8 Mg at 3.21 Å, 2 Nb at 3.34 Å, 2 Rb at 3.34 Å
Mg ×2 at 0.5000 0.0000 0.0000; neighbours 12 Mg at 3.16–3.34 Å
Mg ×8 at 0.2715 0.7285 0.7540; neighbours 8 Mg at 3.01–3.31 Å, 1 Nb at 3.06 Å, 1 Rb at 3.35 Å
Nb ×1 at 0.5000 0.5000 0.5000; neighbours 12 Mg at 3.06–3.34 Å, 4 Rb at 4.72 Å
Volume 379.5 Å³ per formula unit, formation energy 2.92 eV per formula unit
Same arrangement of atoms: RbMg14W, KMg14Hf